# Crystal structures (calculated, machine-learned potential, ±0.05 eV/atom)

### KBS4O14
Space group Cc (No. 9), 160 atoms in the conventional cell
Cell: a = 11.247 Å, b = 14.566 Å, c = 13.551 Å, β = 94.48 °
K ×4; neighbours 9 O at 2.68–3.27 Å
K ×4; neighbours 9 O at 2.68–3.32 Å
B ×4; neighbours 4 O at 1.46 Å
B ×4; neighbours 4 O at 1.45–1.48 Å
S ×4; neighbours 4 O at 1.41–1.63 Å
S ×4; neighbours 4 O at 1.41–1.61 Å
S ×4; neighbours 4 O at 1.41–1.61 Å
S ×4; neighbours 4 O at 1.41–1.62 Å
S ×4; neighbours 4 O at 1.41–1.62 Å
S ×4; neighbours 4 O at 1.41–1.63 Å
S ×4; neighbours 4 O at 1.41–1.63 Å
S ×4; neighbours 4 O at 1.41–1.62 Å
O ×4; neighbours 1 S at 1.41 Å, 1 K at 2.87 Å
O ×4; neighbours 1 S at 1.41 Å, 1 K at 2.71 Å
O ×4; neighbours 1 S at 1.42 Å, 1 K at 2.81 Å
O ×4; neighbours 1 S at 1.41 Å, 1 K at 2.76 Å
O ×4; neighbours 1 S at 1.41 Å, 1 K at 2.68 Å
O ×4; neighbours 1 S at 1.41 Å, 1 K at 2.68 Å
O ×4; neighbours 1 S at 1.41 Å, 1 K at 2.73 Å
O ×4; neighbours 1 S at 1.41 Å, 1 K at 2.71 Å
O ×4; neighbours 1 S at 1.41 Å, 2 K at 2.89–2.99 Å
O ×4; neighbours 1 S at 1.41 Å, 1 K at 2.77 Å
O ×4; neighbours 1 S at 1.41 Å
O ×4; neighbours 1 S at 1.42 Å, 2 K at 2.81–2.90 Å
O ×4; neighbours 1 S at 1.41 Å, 1 K at 2.71 Å
O ×4; neighbours 1 S at 1.41 Å, 1 K at 3.27 Å
O ×4; neighbours 1 S at 1.41 Å, 1 K at 3.05 Å
O ×4; neighbours 1 S at 1.41 Å, 1 K at 2.79 Å
O ×4; neighbours 1 B at 1.47 Å, 1 S at 1.53 Å
O ×4; neighbours 1 B at 1.46 Å, 1 S at 1.53 Å
O ×4; neighbours 1 B at 1.47 Å, 1 S at 1.53 Å
O ×4; neighbours 1 B at 1.47 Å, 1 S at 1.52 Å
O ×4; neighbours 1 B at 1.47 Å, 1 S at 1.53 Å
O ×4; neighbours 1 B at 1.48 Å, 1 S at 1.53 Å
O ×4; neighbours 1 B at 1.46 Å, 1 S at 1.53 Å
O ×4; neighbours 1 B at 1.45 Å, 1 S at 1.53 Å
O ×4; neighbours 2 S at 1.61–1.63 Å
O ×4; neighbours 2 S at 1.61 Å
O ×4; neighbours 2 S at 1.62–1.63 Å, 1 K at 3.32 Å
O ×4; neighbours 2 S at 1.62 Å
Volume 276.6 Å³ per formula unit, formation energy -1.645 eV/atom

---

### HfTiZn2
Space group Fm-3m (No. 225), 16 atoms in the conventional cell
Cell: a = 6.433 Å
Hf ×4; neighbours 8 Zn at 2.79 Å, 6 Ti at 3.22 Å
Ti ×4; neighbours 8 Zn at 2.79 Å, 6 Hf at 3.22 Å
Zn ×8; neighbours 4 Ti at 2.79 Å, 4 Hf at 2.79 Å
Volume 66.6 Å³ per formula unit, formation energy -0.200 eV/atom

---

### MgZnBi2TiO6
Space group P1 (No. 1), 11 atoms in the conventional cell
Cell: a = 3.332 Å, b = 5.986 Å, c = 8.269 Å, α = 102.71 °, β = 93.21 °, γ = 94.83 °
Mg ×1; neighbours 4 O at 1.98–2.04 Å
Ti ×1; neighbours 5 O at 1.79–2.08 Å
Zn ×1; neighbours 4 O at 1.93–2.07 Å
Bi ×1; neighbours 2 O at 2.26–2.49 Å
Bi ×1; neighbours 6 O at 2.14–2.78 Å
O ×1; neighbours 2 Zn at 1.99 Å, 1 Mg at 2.00 Å, 1 Bi at 2.26 Å
O ×1; neighbours 1 Mg at 2.04 Å, 1 Zn at 2.07 Å, 2 Bi at 2.14–2.63 Å
O ×1; neighbours 2 Ti at 1.86–1.89 Å, 1 Bi at 2.78 Å
O ×1; neighbours 1 Ti at 1.79 Å, 1 Bi at 2.29 Å
O ×1; neighbours 1 Ti at 1.93 Å, 2 Mg at 1.98 Å, 1 Bi at 2.49 Å
O ×1; neighbours 1 Zn at 1.93 Å, 1 Ti at 2.08 Å, 2 Bi at 2.22–2.59 Å
Volume 159.9 Å³ per formula unit, formation energy -1.928 eV/atom

---

### Mn6O7F5
Space group P1 (No. 1), 36 atoms in the conventional cell
Cell: a = 4.548 Å, b = 5.559 Å, c = 14.921 Å, α = 88.38 °, β = 88.36 °, γ = 85.30 °
Mn ×1; neighbours 3 O at 1.87–1.93 Å, 3 F at 2.00–2.18 Å
Mn ×1; neighbours 3 O at 1.89–1.91 Å, 3 F at 1.96–2.13 Å
Mn ×1; neighbours 4 O at 1.90–1.96 Å, 2 F at 2.14–2.19 Å
Mn ×1; neighbours 4 O at 1.83–2.10 Å, 2 F at 2.02–2.30 Å
Mn ×1; neighbours 3 O at 1.83–1.98 Å, 3 F at 1.94–2.18 Å
Mn ×1; neighbours 3 O at 1.79–1.83 Å, 3 F at 1.92–2.03 Å
Mn ×1; neighbours 4 O at 1.85–2.09 Å, 2 F at 1.90–2.39 Å
Mn ×1; neighbours 4 O at 1.86–2.08 Å, 2 F at 2.00–2.35 Å
Mn ×1; neighbours 3 O at 1.88–1.92 Å, 3 F at 1.96–2.16 Å
Mn ×1; neighbours 3 O at 1.88–1.91 Å, 3 F at 1.92–2.13 Å
Mn ×1; neighbours 4 O at 1.88–2.12 Å, 2 F at 1.99–2.48 Å
Mn ×1; neighbours 4 O at 1.81–1.96 Å, 2 F at 1.97 Å
O ×1; neighbours 3 Mn at 1.83–2.09 Å
O ×1; neighbours 3 Mn at 1.79–2.08 Å
O ×1; neighbours 3 Mn at 1.88–1.91 Å
O ×1; neighbours 3 Mn at 1.89–1.98 Å
O ×1; neighbours 3 Mn at 1.83–1.97 Å
O ×1; neighbours 3 Mn at 1.88–1.91 Å
O ×1; neighbours 3 Mn at 1.85–2.12 Å
O ×1; neighbours 3 Mn at 1.81–1.95 Å
O ×1; neighbours 3 Mn at 1.84–2.10 Å
O ×1; neighbours 3 Mn at 1.80–1.91 Å
O ×1; neighbours 3 Mn at 1.89–1.93 Å
O ×1; neighbours 3 Mn at 1.88–1.93 Å
O ×1; neighbours 3 Mn at 1.87–1.93 Å
O ×1; neighbours 3 Mn at 1.89–1.92 Å
F ×1; neighbours 3 Mn at 2.05–2.07 Å
F ×1; neighbours 3 Mn at 1.96–2.14 Å
F ×1; neighbours 3 Mn at 1.92–2.16 Å
F ×1; neighbours 3 Mn at 1.94–2.39 Å
F ×1; neighbours 3 Mn at 1.97–2.35 Å
F ×1; neighbours 3 Mn at 1.90–2.18 Å
F ×1; neighbours 3 Mn at 1.96–2.48 Å
F ×1; neighbours 3 Mn at 1.92–2.19 Å
F ×1; neighbours 3 Mn at 1.99–2.02 Å
F ×1; neighbours 3 Mn at 1.97–2.30 Å
Volume 187.8 Å³ per formula unit, formation energy -2.228 eV/atom

---

### TlBa2SbO6
Space group Fm-3m (No. 225), 40 atoms in the conventional cell
Cell: a = 8.348 Å
Ba ×8; neighbours 12 O at 2.95 Å
Tl ×4; neighbours 6 O at 2.20 Å
Sb ×4; neighbours 6 O at 1.97 Å
O ×24; neighbours 1 Sb at 1.97 Å, 1 Tl at 2.20 Å, 4 Ba at 2.95 Å
Volume 145.4 Å³ per formula unit, formation energy -2.214 eV/atom

---

### Mg14NiSi
Space group P-6m2 (No. 187), 16 atoms in the conventional cell
Cell: a = 6.203 Å, c = 9.833 Å
Mg ×3; neighbours 10 Mg at 3.02–3.13 Å, 2 Ni at 3.10 Å
Mg ×3; neighbours 10 Mg at 3.03–3.11 Å, 2 Si at 3.10 Å
Mg ×6; neighbours 1 Ni at 2.96 Å, 10 Mg at 2.99–3.21 Å, 1 Si at 3.05 Å
Mg ×2; neighbours 12 Mg at 3.03–3.10 Å
Si ×1; neighbours 12 Mg at 3.05–3.10 Å
Ni ×1; neighbours 12 Mg at 2.96–3.10 Å
Volume 327.6 Å³ per formula unit, formation energy 0.042 eV/atom


# Crystal structure (±0.05 eV per atom)

AuZn3
Space group Pm-3n (No. 223), 32 atoms in the conventional cell
Cell: a = 7.845 Å
Zn ×24 at 0.5000 0.2008 0.3360; neighbours 7 Zn at 2.57–2.88 Å, 4 Au at 2.66–2.83 Å
Au ×6 at 0.5000 0.2500 0.0000; neighbours 12 Zn at 2.66–2.83 Å
Au ×2 at 0.5000 0.5000 0.5000; neighbours 12 Zn at 2.68 Å
Volume 60.4 Å³ per formula unit, formation energy -0.83 eV per formula unit